# Isostructural LiMS2, M = Al, Ga and In, Pna2_1 (No. 33) (calculated, from a machine-learned potential, ±0.7 kcal/mol per atom)

compound  a (Å)  b (Å)  c (Å)  M–S distance (Å)  formation energy (kcal/mol)
LiAlS2    6.460  7.808  6.168  2.24              −141
LiGaS2    6.496  7.804  6.203  2.27              −114
LiInS2    6.864  8.013  6.458  2.45              −105

---

# Isostructural LiA2Sn, A = Ni, Pd and Pt, Fm-3m (No. 225) (±0.05 eV/atom)

- LiNi2Sn: a 5.948 Å, formation energy -0.315 eV/atom
- LiPd2Sn: a 6.227 Å, formation energy -0.701 eV/atom
- LiPt2Sn: a 6.240 Å, formation energy -0.569 eV/atom

---

# Isostructural LiAO2, A = Gd, Dy, Ho, Er and Tm, P2_1/c (No. 14) (±0.03 eV/atom)

compound: LiGdO2, LiDyO2, LiHoO2, LiErO2, LiTmO2
a (Å): 6.334, 6.195, 6.142, 6.093, 6.019
b (Å): 6.082, 6.097, 6.103, 6.102, 6.117
c (Å): 6.474, 6.305, 6.238, 6.183, 6.091
β (°): 120.4, 119.6, 119.3, 119.0, 118.4
volume per formula unit (Å³): 53.8, 51.8, 51.0, 50.3, 49.3
formation energy (eV/atom): -3.135, -3.196, -3.224, -3.245, -3.253